Crystal structures (calculated, from a machine-learned potential, ±1.2 kcal/mol per atom)

### NaCeS2
Space group I4_1/amd (No. 141), 16 atoms in the conventional cell
Cell: a = 5.713 Å, c = 11.871 Å
Na ×4; neighbours 6 S at 2.86–3.10 Å
Ce ×4; neighbours 6 S at 2.83–2.86 Å
S ×8; neighbours 3 Ce at 2.83–2.86 Å, 3 Na at 2.86–3.10 Å
Volume 96.8 Å³ per formula unit, formation energy -193 kcal/mol

### Cu2Mn3VP6O24
Space group P1 (No. 1), 36 atoms in the conventional cell
Cell: a = 8.079 Å, b = 8.326 Å, c = 8.396 Å, α = 117.09 °, β = 92.20 °, γ = 118.47 °
Mn ×1; neighbours 6 O at 1.85–2.32 Å
Mn ×1; neighbours 6 O at 1.82–1.96 Å
Mn ×1; neighbours 6 O at 1.86–2.35 Å
V ×1; neighbours 6 O at 1.81–2.01 Å
Cu ×1; neighbours 5 O at 1.98–2.35 Å
Cu ×1; neighbours 6 O at 1.95–2.31 Å
P ×1; neighbours 4 O at 1.48–1.57 Å
P ×1; neighbours 4 O at 1.51–1.55 Å
P ×1; neighbours 4 O at 1.51–1.57 Å
P ×1; neighbours 4 O at 1.51–1.57 Å
P ×1; neighbours 4 O at 1.50–1.54 Å
P ×1; neighbours 4 O at 1.49–1.57 Å
O ×1; neighbours 1 P at 1.51 Å, 1 Mn at 1.86 Å
O ×1; neighbours 1 P at 1.51 Å, 1 Mn at 1.89 Å
O ×1; neighbours 1 P at 1.48 Å, 1 Mn at 2.05 Å
O ×1; neighbours 1 P at 1.57 Å, 1 Mn at 1.95 Å, 1 Cu at 2.01 Å
O ×1; neighbours 1 P at 1.55 Å, 1 V at 1.81 Å
O ×1; neighbours 1 P at 1.53 Å, 1 Mn at 1.90 Å, 1 Cu at 2.31 Å
O ×1; neighbours 1 P at 1.55 Å, 1 Mn at 1.86 Å, 1 Cu at 2.35 Å
O ×1; neighbours 1 P at 1.54 Å, 1 Mn at 1.94 Å, 1 Cu at 2.09 Å
O ×1; neighbours 1 P at 1.53 Å, 1 Mn at 1.82 Å
O ×1; neighbours 1 P at 1.52 Å, 1 Cu at 1.95 Å, 1 Mn at 2.32 Å
O ×1; neighbours 1 P at 1.57 Å, 1 V at 2.00 Å, 1 Cu at 2.08 Å
O ×1; neighbours 1 P at 1.52 Å, 1 Mn at 1.84 Å
O ×1; neighbours 1 P at 1.51 Å, 1 V at 1.90 Å
O ×1; neighbours 1 P at 1.57 Å, 1 Mn at 1.96 Å, 1 Cu at 2.09 Å
O ×1; neighbours 1 P at 1.52 Å, 1 Cu at 1.95 Å, 1 Mn at 2.35 Å
O ×1; neighbours 1 P at 1.52 Å, 1 V at 1.85 Å
O ×1; neighbours 1 P at 1.54 Å, 1 Mn at 1.96 Å, 1 Cu at 2.11 Å
O ×1; neighbours 1 P at 1.54 Å, 1 V at 1.85 Å
O ×1; neighbours 1 P at 1.54 Å, 1 Mn at 1.89 Å, 1 Cu at 2.26 Å
O ×1; neighbours 1 P at 1.53 Å, 1 Mn at 1.83 Å
O ×1; neighbours 1 P at 1.57 Å, 1 Cu at 1.98 Å, 1 V at 2.01 Å
O ×1; neighbours 1 P at 1.49 Å, 1 Mn at 2.02 Å
O ×1; neighbours 1 P at 1.51 Å, 1 Mn at 1.87 Å
O ×1; neighbours 1 P at 1.50 Å, 1 Mn at 1.85 Å
Volume 417.8 Å³ per formula unit, formation energy -1807 kcal/mol

### Na3GaTaSi2PO12
Space group Cc (No. 9), 80 atoms in the conventional cell
Cell: a = 15.171 Å, b = 8.851 Å, c = 8.908 Å, β = 125.89 °
Na ×4; neighbours 6 O at 2.34–2.57 Å
Na ×4; neighbours 8 O at 2.31–2.82 Å
Na ×4; neighbours 8 O at 2.32–2.98 Å
Ta ×4; neighbours 6 O at 1.92–2.08 Å
Ga ×4; neighbours 6 O at 1.84–2.15 Å
Si ×4; neighbours 4 O at 1.59–1.66 Å
Si ×4; neighbours 4 O at 1.57–1.65 Å
P ×4; neighbours 4 O at 1.50–1.57 Å
O ×4; neighbours 1 P at 1.50 Å, 1 Ga at 2.06 Å, 1 Na at 2.38 Å
O ×4; neighbours 1 Si at 1.60 Å, 1 Ga at 1.91 Å, 2 Na at 2.43–2.80 Å
O ×4; neighbours 1 Si at 1.57 Å, 1 Ga at 1.84 Å, 1 Na at 2.81 Å
O ×4; neighbours 1 Si at 1.65 Å, 1 Ta at 1.92 Å, 1 Na at 2.42 Å
O ×4; neighbours 1 Si at 1.66 Å, 1 Ta at 1.95 Å, 2 Na at 2.68–2.82 Å
O ×4; neighbours 1 P at 1.56 Å, 1 Ta at 1.92 Å, 1 Na at 2.98 Å
O ×4; neighbours 1 Si at 1.61 Å, 1 Ga at 1.99 Å, 3 Na at 2.31–2.42 Å
O ×4; neighbours 1 Si at 1.59 Å, 1 Ga at 1.93 Å, 2 Na at 2.32–2.36 Å
O ×4; neighbours 1 P at 1.50 Å, 1 Ga at 2.15 Å, 2 Na at 2.37–2.40 Å
O ×4; neighbours 1 P at 1.57 Å, 1 Ta at 2.08 Å, 3 Na at 2.47–2.63 Å
O ×4; neighbours 1 Si at 1.64 Å, 1 Ta at 1.99 Å, 2 Na at 2.37–2.57 Å
O ×4; neighbours 1 Si at 1.64 Å, 1 Ta at 1.96 Å, 2 Na at 2.48 Å
Volume 242.3 Å³ per formula unit, formation energy -1261 kcal/mol

### ErTiSi
Space group P4/nmm (No. 129), 6 atoms in the conventional cell
Cell: a = 3.987 Å, c = 7.478 Å
Er ×2; neighbours 5 Si at 2.92–3.08 Å, 4 Ti at 3.27 Å, 8 Er at 3.64–3.99 Å
Ti ×2; neighbours 4 Si at 2.70 Å, 8 Ti at 2.82–3.99 Å, 4 Er at 3.27 Å
Si ×2; neighbours 4 Ti at 2.70 Å, 5 Er at 2.92–3.08 Å
Volume 59.4 Å³ per formula unit, formation energy -49 kcal/mol

### V3MoO6
Space group R3 (No. 146), 30 atoms in the conventional cell
Cell: a = 4.935 Å, c = 14.399 Å
V ×3; neighbours 6 O at 1.96–2.04 Å, 4 V at 2.70–2.86 Å
V ×3; neighbours 6 O at 1.99–2.06 Å, 1 V at 2.70 Å, 3 Mo at 2.86 Å
V ×3; neighbours 6 O at 1.97–2.06 Å, 1 Mo at 2.67 Å, 3 V at 2.86 Å
Mo ×3; neighbours 6 O at 2.05–2.09 Å, 4 V at 2.67–2.86 Å
O ×9; neighbours 3 V at 1.96–2.06 Å, 1 Mo at 2.09 Å
O ×9; neighbours 3 V at 1.97–2.06 Å, 1 Mo at 2.05 Å
Volume 101.2 Å³ per formula unit, formation energy -534 kcal/mol

### Na2Zr2Sn2Si3S3O24
Space group P1 (No. 1), 108 atoms in the conventional cell
Cell: a = 8.705 Å, b = 8.711 Å, c = 22.853 Å, α = 89.39 °, β = 89.72 °, γ = 60.09 °
Na: neighbours 5 to 6 O at 2.25–2.88 Å
Zr: neighbours 6 O at 1.91–2.34 Å
Si: neighbours 4 O at 1.60–1.66 Å
Sn: neighbours 6 O at 1.89–2.40 Å
S: neighbours 4 O at 1.44–1.48 Å
O: neighbours 0 to 1 Si at 1.60–1.66 Å, 0 to 1 Sn at 1.89–2.40 Å, 0 to 1 S at 1.44–1.48 Å, 0 to 2 Na at 2.25–2.88 Å, 0 to 1 Zr at 1.91–2.34 Å
Volume 500.7 Å³ per formula unit, formation energy -2008 kcal/mol

### U12Ge3Te20
Space group Pmm2 (No. 25), 35 atoms in the conventional cell
Cell: a = 4.266 Å, b = 26.210 Å, c = 8.893 Å
U ×2; neighbours 7 Te at 3.11–3.20 Å, 2 Ge at 3.21 Å, 4 U at 4.27–4.39 Å
U ×1; neighbours 7 Te at 3.06–3.23 Å, 4 U at 4.27–4.35 Å
U ×1; neighbours 7 Te at 3.11–3.19 Å, 2 Ge at 3.21 Å, 4 U at 4.27–4.41 Å
U ×2; neighbours 8 Te at 3.18–3.30 Å, 4 U at 4.27–4.47 Å
U ×2; neighbours 8 Te at 3.18–3.30 Å, 1 Ge at 3.21 Å, 4 U at 4.27–4.39 Å
U ×2; neighbours 8 Te at 3.18–3.31 Å, 1 Ge at 3.21 Å, 4 U at 4.27–4.41 Å
U ×2; neighbours 8 Te at 3.17–3.33 Å, 1 Ge at 3.21 Å, 4 U at 4.27–4.35 Å
Ge ×1; neighbours 4 Te at 2.91 Å, 4 U at 3.21 Å
Ge ×2; neighbours 4 Te at 2.89–2.92 Å, 4 U at 3.21 Å
Te ×2; neighbours 2 Ge at 2.89 Å, 4 U at 3.11–3.22 Å
Te ×2; neighbours 2 Ge at 2.92 Å, 4 U at 3.11–3.30 Å
Te ×2; neighbours 4 U at 3.06–3.33 Å
Te ×2; neighbours 2 Ge at 2.91 Å, 4 U at 3.11–3.31 Å
Te ×2; neighbours 5 U at 3.16–3.30 Å
Te ×2; neighbours 5 U at 3.19–3.27 Å
Te ×2; neighbours 5 U at 3.18–3.27 Å
Te ×2; neighbours 5 U at 3.19–3.29 Å
Te ×2; neighbours 5 U at 3.18–3.20 Å
Te ×1; neighbours 5 U at 3.22–3.23 Å
Te ×1; neighbours 5 U at 3.18 Å
Volume 994.4 Å³ per formula unit, formation energy -841 kcal/mol

### Na4La2Si3Ge2S3O24
Space group P1 (No. 1), 114 atoms in the conventional cell
Cell: a = 8.666 Å, b = 8.787 Å, c = 23.541 Å, α = 89.22 °, β = 85.76 °, γ = 61.75 °
Na: neighbours 5 to 7 O at 2.17–3.04 Å
La: neighbours 7 to 8 O at 2.20–3.33 Å
Si: neighbours 4 O at 1.56–1.71 Å, 0 to 1 Ge at 2.58 Å
Ge: neighbours 4 to 6 O at 1.71–2.14 Å, 0 to 1 Si at 2.58 Å
S: neighbours 4 O at 1.44–1.55 Å
O: neighbours 0 to 1 Si at 1.56–1.71 Å, 0 to 3 Na at 2.17–3.04 Å, 0 to 2 La at 2.20–3.33 Å, 0 to 1 S at 1.44–1.55 Å, 0 to 1 Ge at 1.71–2.14 Å
Volume 524.8 Å³ per formula unit, formation energy -2123 kcal/mol

---

Crystal structure (±0.9 kcal/mol per atom)

Cs2USi2O8
Space group Ibca (No. 73), 208 atoms in the conventional cell
Cell: a = 15.123 Å, b = 15.220 Å, c = 16.356 Å
Cs ×8 at 0.5000 0.7500 0.0984
Cs ×8 at 0.0000 0.2500 0.3498
Cs ×8 at 0.7500 0.1285 0.5000
Cs ×8 at 0.6058 0.0000 0.2500
U ×8 at 0.5000 0.0000 0.5000
U ×8 at 0.7500 0.2500 0.2500
Si ×16 at 0.8722 0.0697 0.1770
Si ×16 at 0.7060 0.6084 0.9172
O ×16 at 0.8187 0.8107 0.6420
O ×16 at 0.9472 0.1055 0.4743
O ×16 at 0.7800 0.5465 0.8711
O ×8 at 0.6144 0.5000 0.2500
O ×16 at 0.4556 0.0609 0.3836
O ×8 at 0.7500 0.6497 0.0000
O ×16 at 0.8762 0.9540 0.5613
O ×16 at 0.8672 0.8322 0.2853
O ×16 at 0.2966 0.3369 0.3143
Volume 235.3 Å³ per formula unit, formation energy -924 kcal/mol